Crystal structures (calculated, ±0.03 eV per atom)

### Li2CrV3O8
Space group C2/c (No. 15), 56 atoms in the conventional cell
Cell: a = 10.118 Å, b = 5.790 Å, c = 10.176 Å, β = 110.55 °
Li ×8 at 0.3125 0.7560 0.1874; neighbours 4 O at 1.95–1.96 Å
V ×4 at 0.0000 0.5000 0.0000; neighbours 6 O at 1.97–2.03 Å
V ×4 at 0.0000 0.0000 0.0000; neighbours 6 O at 1.88–1.97 Å
V ×4 at 0.2500 0.7500 0.5000; neighbours 6 O at 1.88–1.97 Å
Cr ×4 at 0.5000 0.7347 0.7500; neighbours 6 O at 1.97–2.00 Å
O ×8 at 0.3781 0.7497 0.3916; neighbours 1 Li at 1.95 Å, 3 V at 1.97 Å
O ×8 at 0.1054 0.2361 0.6177; neighbours 2 V at 1.88–2.00 Å, 1 Li at 1.96 Å, 1 Cr at 1.99 Å
O ×8 at 0.3789 0.5133 0.6143; neighbours 1 Li at 1.95 Å, 2 V at 1.97 Å, 1 Cr at 1.97 Å
O ×8 at 0.8755 0.5353 0.1174; neighbours 2 V at 1.88–2.03 Å, 1 Li at 1.96 Å, 1 Cr at 2.00 Å
Volume 139.6 Å³ per formula unit, formation energy -34.78 eV per formula unit

### Li3Cr3VO8
Space group C2/m (No. 12), 30 atoms in the conventional cell
Cell: a = 9.954 Å, b = 5.821 Å, c = 5.876 Å, β = 125.23 °
Li ×4 at 0.7500 0.7500 0.5000; neighbours 6 O at 2.09–2.15 Å
Li ×2 at 0.5000 0.5000 0.5000; neighbours 6 O at 2.09–2.15 Å
V ×2 at 0.5000 0.5000 0.0000; neighbours 6 O at 1.88–1.94 Å
Cr ×4 at 0.2500 0.7500 0.0000; neighbours 6 O at 1.98–2.01 Å
Cr ×2 at 0.0000 0.5000 0.0000; neighbours 6 O at 1.98 Å
O ×4 at 0.7562 0.5000 0.7758; neighbours 3 Cr at 1.98 Å, 3 Li at 2.09–2.15 Å
O ×8 at 0.0065 0.2447 0.7812; neighbours 1 V at 1.94 Å, 2 Cr at 1.98 Å, 2 Li at 2.09–2.15 Å
O ×4 at 0.2688 0.5000 0.7849; neighbours 1 V at 1.88 Å, 2 Cr at 2.01 Å, 2 Li at 2.14 Å
Volume 139.1 Å³ per formula unit, formation energy -35.87 eV per formula unit

### Li3Cr2V3O10
Space group P-1 (No. 2), 18 atoms in the conventional cell
Cell: a = 4.987 Å, b = 5.037 Å, c = 7.641 Å, α = 73.06 °, β = 73.90 °, γ = 79.26 °
Li ×1 at 0.0000 0.5000 0.5000; neighbours 6 O at 1.94–2.32 Å
Li ×2 at 0.5060 0.7844 0.4328; neighbours 6 O at 1.93–2.39 Å
V ×1 at 0.5000 0.0000 0.0000; neighbours 6 O at 1.96–2.07 Å
V ×2 at 0.9939 0.3206 0.8799; neighbours 6 O at 1.81–2.23 Å
Cr ×2 at 0.0127 0.8957 0.6910; neighbours 6 O at 1.90–2.07 Å
O ×2 at 0.2340 0.9663 0.8628; neighbours 3 V at 1.96–2.23 Å, 1 Cr at 2.07 Å, 1 Li at 2.39 Å
O ×2 at 0.7987 0.6749 0.9395; neighbours 3 V at 1.95–2.07 Å, 1 Cr at 2.02 Å
O ×2 at 0.7787 0.8818 0.5336; neighbours 2 Cr at 1.90–1.92 Å, 3 Li at 1.93–2.08 Å
O ×2 at 0.2490 0.7734 0.2234; neighbours 2 V at 1.81–2.00 Å, 1 Cr at 2.06 Å, 2 Li at 2.32 Å
O ×2 at 0.2110 0.5303 0.6699; neighbours 1 V at 1.83 Å, 3 Li at 1.94–2.23 Å, 1 Cr at 1.95 Å
Volume 175.2 Å³ per formula unit, formation energy -42.89 eV per formula unit

### Li3Cr4VO8
Space group C2/m (No. 12), 32 atoms in the conventional cell
Cell: a = 10.309 Å, b = 5.774 Å, c = 5.763 Å, β = 123.46 °
Li ×4 at 0.7500 0.2500 0.5000; neighbours 6 O at 2.09–2.28 Å
Li ×2 at 0.0000 0.0000 0.0000; neighbours 6 O at 2.02–2.21 Å
V ×2 at 0.0000 0.5000 0.5000; neighbours 6 O at 2.06–2.09 Å
Cr ×2 at 0.5000 0.0000 0.0000; neighbours 6 O at 2.00–2.02 Å
Cr ×2 at 0.0000 0.0000 0.5000; neighbours 6 O at 2.07–2.31 Å
Cr ×4 at 0.7500 0.2500 0.0000; neighbours 6 O at 1.99–2.02 Å
O ×4 at 0.7571 0.5000 0.2447; neighbours 2 Cr at 1.99 Å, 1 V at 2.09 Å, 3 Li at 2.09–2.21 Å
O ×8 at 0.5151 0.7503 0.7701; neighbours 3 Cr at 2.02–2.07 Å, 2 Li at 2.02–2.28 Å, 1 V at 2.06 Å
O ×4 at 0.7320 0.0000 0.2218; neighbours 4 Cr at 2.00–2.31 Å, 2 Li at 2.09 Å
Volume 143.1 Å³ per formula unit, formation energy -36.24 eV per formula unit


Crystal structures (±5 kJ/mol per atom)

Li2CrV3O8
Space group P2_1 (No. 4), 56 atoms in the conventional cell
Cell: a = 8.136 Å, b = 8.262 Å, c = 8.291 Å, β = 90.34 °
Li ×2 at 0.2467 0.0011 0.4980
Li ×2 at 0.0001 0.2484 0.2503
Li ×2 at 0.5025 0.7546 0.2488
Li ×2 at 0.7473 0.9976 0.0024
V ×2 at 0.6236 0.1273 0.3773
V ×2 at 0.3823 0.3807 0.3761
V ×2 at 0.1232 0.6198 0.3734
V ×2 at 0.6275 0.3715 0.1263
V ×2 at 0.8744 0.6293 0.1219
V ×2 at 0.1249 0.8720 0.1253
Cr ×2 at 0.8749 0.8756 0.3746
Cr ×2 at 0.3760 0.1243 0.1236
O ×2 at 0.8591 0.1154 0.3879
O ×2 at 0.6343 0.8898 0.3899
O ×2 at 0.3663 0.6169 0.3854
O ×2 at 0.3939 0.1372 0.3640
O ×2 at 0.1306 0.3964 0.3853
O ×2 at 0.6266 0.3623 0.3622
O ×2 at 0.8849 0.6381 0.3615
O ×2 at 0.1184 0.8524 0.3629
O ×2 at 0.6190 0.1376 0.1398
O ×2 at 0.3974 0.3673 0.1347
O ×2 at 0.1055 0.6238 0.1357
O ×2 at 0.6424 0.6131 0.1150
O ×2 at 0.8829 0.8611 0.1367
O ×2 at 0.8585 0.3842 0.1135
O ×2 at 0.1349 0.1157 0.1115
O ×2 at 0.3650 0.8875 0.1103
Volume 139.3 Å³ per formula unit, formation energy -3353 kJ/mol

---

BaAuP
Space group P6_3/mmc (No. 194), 6 atoms in the conventional cell
Cell: a = 4.386 Å, c = 8.986 Å
Ba ×2 at 0.0000 0.0000 0.0000
P ×2 at 0.3333 0.6667 0.2500
Au ×2 at 0.3333 0.6667 0.7500
Volume 74.9 Å³ per formula unit, formation energy -276 kJ/mol
Same arrangement of atoms: KHgSb, BaHgSn, BaCuBi, BeZrSi


LiZnCr3S6O24 polymorphs (±20 kJ/mol)

1) P1, 424.7 Å³ per formula unit, relative energy 0.0 kJ/mol; a = 8.159 Å, b = 8.749 Å, c = 14.102 Å, α = 74.5 °, β = 89.9 °, γ = 62.2 °
   Li: 4 O at 1.91–2.00 Å
   Zn: 6 O at 1.97–2.21 Å
   Cr: 6 O at 1.92–2.02 Å
   S: 4 O at 1.44–1.50 Å
   O: 1 S at 1.44–1.50 Å, 0 to 1 Cr at 1.92–2.02 Å, 0 to 1 Zn at 1.97–2.21 Å, 0 to 1 Li at 1.91–2.00 Å

2) P1, 478.8 Å³ per formula unit, relative energy 2393.3 kJ/mol; a = 8.646 Å, b = 8.904 Å, c = 13.182 Å, α = 95.6 °, β = 100.1 °, γ = 104.3 °
   Li: 4 to 5 O at 1.95–2.21 Å
   Zn: 4 O at 1.93–2.05 Å
   Cr: 5 to 7 O at 1.75–2.44 Å
   S: 3 O at 1.43–2.01 Å
   O: 0 to 2 O at 1.21–1.48 Å, 0 to 2 Cr at 1.75–2.44 Å, 0 to 1 S at 1.43–2.01 Å, 0 to 1 Zn at 1.93–2.05 Å, 0 to 2 Li at 1.95–2.21 Å

3) P1, 424.9 Å³ per formula unit, relative energy 6.8 kJ/mol; a = 8.127 Å, b = 8.158 Å, c = 8.736 Å, α = 90.4 °, β = 117.6 °, γ = 119.6 °
   Li: 4 O at 1.94–1.99 Å
   Zn: 6 O at 2.01–2.16 Å
   Cr: 6 O at 1.93–2.00 Å
   S: 4 O at 1.44–1.51 Å
   O: 1 S at 1.44–1.51 Å, 0 to 1 Cr at 1.93–2.00 Å, 0 to 1 Li at 1.94–1.99 Å, 0 to 1 Zn at 2.01–2.16 Å